# Relaxed crystal structures (calculated, machine-learned potential, ±0.05 eV/atom)

K3InI6O18
Space group Fdd2 (No. 43), 224 atoms in the conventional cell
Cell: a = 8.234 Å, b = 39.352 Å, c = 11.182 Å
K ×8 at 0.2500 0.7500 0.4988; neighbours 8 O at 2.67–3.10 Å
K ×16 at 0.3060 0.6521 0.4949; neighbours 8 O at 2.64–3.17 Å
In ×8 at 0.2500 0.7500 0.0002; neighbours 6 O at 2.11–2.18 Å
I ×16 at 0.4529 0.2974 0.2560; neighbours 3 O at 1.80–1.86 Å
I ×16 at 0.2957 0.5487 0.4942; neighbours 3 O at 1.80–1.85 Å
I ×16 at 0.4068 0.4064 0.2541; neighbours 3 O at 1.80–1.83 Å
O ×16 at 0.3808 0.4527 0.2509; neighbours 1 I at 1.83 Å, 1 In at 2.11 Å
O ×16 at 0.3210 0.5139 0.3848; neighbours 1 I at 1.85 Å, 1 In at 2.18 Å, 1 K at 3.10 Å
O ×16 at 0.7650 0.2962 0.3244; neighbours 1 I at 1.80 Å, 2 K at 2.67–2.85 Å
O ×16 at 0.3332 0.5839 0.3946; neighbours 1 I at 1.80 Å, 2 K at 2.88–2.92 Å
O ×16 at 0.7648 0.2960 0.6734; neighbours 1 I at 1.80 Å, 2 K at 2.67–2.91 Å
O ×16 at 0.4266 0.2619 0.3632; neighbours 1 I at 1.86 Å, 1 In at 2.16 Å, 1 K at 3.10 Å
O ×16 at 0.4133 0.3316 0.3590; neighbours 1 I at 1.80 Å, 1 K at 2.84 Å
O ×16 at 0.2797 0.4007 0.3839; neighbours 1 I at 1.80 Å, 1 K at 3.17 Å
O ×16 at 0.7563 0.3991 0.6404; neighbours 1 I at 1.80 Å, 2 K at 2.64–2.83 Å
Volume 452.9 Å³ per formula unit, formation energy -0.884 eV/atom

Hg2AsF6
Space group P2_1/c (No. 14), 36 atoms in the conventional cell
Cell: a = 5.386 Å, b = 11.174 Å, c = 9.892 Å, β = 90.65 °
Hg ×4 at 0.5084 0.9156 0.3871; neighbours 1 Hg at 2.65 Å, 1 F at 2.65 Å
Hg ×4 at 0.4994 0.9787 0.1290; neighbours 2 Hg at 2.60–2.65 Å
As ×4 at 0.9974 0.7063 0.1629; neighbours 6 F at 1.72–1.74 Å
F ×4 at 0.2644 0.6876 0.2583; neighbours 1 As at 1.72 Å
F ×4 at 0.7280 0.7263 0.0674; neighbours 1 As at 1.74 Å, 1 Hg at 2.65 Å
F ×4 at 0.1756 0.7294 0.0215; neighbours 1 As at 1.72 Å
F ×4 at 0.8183 0.6834 0.3035; neighbours 1 As at 1.72 Å
F ×4 at 0.0031 0.8580 0.1947; neighbours 1 As at 1.72 Å
F ×4 at 0.9894 0.5558 0.1279; neighbours 1 As at 1.72 Å
Volume 148.8 Å³ per formula unit, formation energy -1.854 eV/atom

LiMn2B2O6
Space group P1 (No. 1), 44 atoms in the conventional cell
Cell: a = 5.191 Å, b = 8.960 Å, c = 11.215 Å, α = 67.16 °, β = 78.03 °, γ = 89.65 °
Li ×1 at 0.3108 0.1639 0.6648; neighbours 4 O at 1.86–2.12 Å
Li ×1 at 0.5497 0.4257 0.1658; neighbours 4 O at 1.86–2.13 Å
Li ×1 at 0.6683 0.8435 0.3539; neighbours 4 O at 1.87–2.12 Å
Li ×1 at 0.8375 0.6732 0.6501; neighbours 4 O at 1.92–2.07 Å
Mn ×1 at 0.0771 0.2411 0.1338; neighbours 5 O at 1.89–2.01 Å
Mn ×1 at 0.1408 0.6496 0.3746; neighbours 5 O at 2.02–2.17 Å
Mn ×1 at 0.3505 0.8544 0.6297; neighbours 5 O at 1.90–2.00 Å
Mn ×1 at 0.5860 0.7692 0.1311; neighbours 5 O at 1.90–2.02 Å
Mn ×1 at 0.4022 0.2134 0.8832; neighbours 5 O at 1.98–2.23 Å
Mn ×1 at 0.6521 0.1628 0.3877; neighbours 5 O at 2.00–2.19 Å
Mn ×1 at 0.8336 0.3618 0.6267; neighbours 5 O at 1.88–1.99 Å
Mn ×1 at 0.9149 0.7181 0.8852; neighbours 5 O at 1.98–2.26 Å
B ×1 at 0.0981 0.5848 0.1318; neighbours 3 O at 1.34–1.40 Å
B ×1 at 0.1397 0.9771 0.3860; neighbours 3 O at 1.34–1.42 Å
B ×1 at 0.3514 0.5216 0.6260; neighbours 3 O at 1.36–1.39 Å
B ×1 at 0.5964 0.1037 0.1398; neighbours 3 O at 1.35–1.40 Å
B ×1 at 0.4100 0.8866 0.8697; neighbours 3 O at 1.33–1.42 Å
B ×1 at 0.6378 0.4976 0.3727; neighbours 3 O at 1.33–1.42 Å
B ×1 at 0.8578 0.0272 0.6281; neighbours 3 O at 1.34–1.40 Å
B ×1 at 0.9035 0.3847 0.8671; neighbours 3 O at 1.33–1.41 Å
O ×1 at 0.0691 0.1331 0.3212; neighbours 1 B at 1.39 Å, 2 Mn at 1.94–2.19 Å
O ×1 at 0.2187 0.4550 0.1242; neighbours 1 B at 1.34 Å, 1 Li at 1.86 Å, 1 Mn at 2.01 Å
O ×1 at 0.2106 0.6928 0.1722; neighbours 1 B at 1.39 Å, 2 Mn at 1.97–2.10 Å
O ×1 at 0.1135 0.5356 0.5872; neighbours 1 B at 1.38 Å, 2 Mn at 1.99–2.17 Å, 1 Li at 2.07 Å
O ×1 at 0.3832 0.1419 0.0834; neighbours 1 B at 1.36 Å, 2 Mn at 1.91–2.06 Å
O ×1 at 0.0678 0.3119 0.9524; neighbours 1 B at 1.38 Å, 2 Mn at 1.89–2.09 Å
O ×1 at 0.3703 0.9590 0.4378; neighbours 1 B at 1.42 Å, 2 Mn at 1.97–2.16 Å, 1 Li at 2.12 Å
O ×1 at 0.3020 0.0274 0.8430; neighbours 1 B at 1.33 Å, 1 Li at 1.89 Å, 1 Mn at 1.98 Å
O ×1 at 0.5183 0.3822 0.3519; neighbours 1 B at 1.33 Å, 1 Li at 1.94 Å, 1 Mn at 2.00 Å
O ×1 at 0.3394 0.7791 0.8145; neighbours 1 B at 1.42 Å, 2 Mn at 1.90–2.18 Å
O ×1 at 0.5689 0.6598 0.3208; neighbours 1 B at 1.42 Å, 1 Li at 1.92 Å, 2 Mn at 1.95–2.17 Å
O ×1 at 0.4463 0.3679 0.6676; neighbours 1 B at 1.39 Å, 2 Mn at 1.97–2.23 Å, 1 Li at 1.98 Å
O ×1 at 0.7004 0.9601 0.1609; neighbours 1 B at 1.35 Å, 1 Li at 1.98 Å, 1 Mn at 1.98 Å
O ×1 at 0.4917 0.6539 0.6179; neighbours 1 B at 1.36 Å, 1 Li at 1.92 Å, 1 Mn at 1.98 Å
O ×1 at 0.6957 0.2184 0.1790; neighbours 1 B at 1.40 Å, 2 Mn at 1.93–2.16 Å, 1 Li at 1.97 Å
O ×1 at 0.6113 0.0380 0.5940; neighbours 1 B at 1.40 Å, 2 Mn at 2.00–2.11 Å, 1 Li at 2.12 Å
O ×1 at 0.8530 0.6171 0.0969; neighbours 1 B at 1.40 Å, 2 Mn at 2.02–2.14 Å, 1 Li at 2.13 Å
O ×1 at 0.5992 0.8394 0.9466; neighbours 1 B at 1.40 Å, 2 Mn at 1.90–2.11 Å
O ×1 at 0.8348 0.4700 0.4430; neighbours 1 B at 1.38 Å, 2 Mn at 1.90–2.07 Å
O ×1 at 0.8153 0.2855 0.8097; neighbours 1 B at 1.41 Å, 2 Mn at 1.88–2.14 Å
O ×1 at 0.9908 0.8459 0.4020; neighbours 1 B at 1.34 Å, 1 Li at 1.87 Å, 1 Mn at 2.02 Å
O ×1 at 0.8380 0.5370 0.8343; neighbours 1 B at 1.33 Å, 1 Li at 1.95 Å, 1 Mn at 1.98 Å
O ×1 at 0.9615 0.8762 0.6670; neighbours 1 B at 1.39 Å, 2 Mn at 2.00–2.26 Å, 1 Li at 2.02 Å
O ×1 at 0.9892 0.1620 0.6175; neighbours 1 B at 1.34 Å, 1 Li at 1.86 Å, 1 Mn at 1.99 Å
Volume 117.2 Å³ per formula unit, formation energy -2.369 eV/atom

LaAu3
Space group P6_3/mmc (No. 194), 8 atoms in the conventional cell
Cell: a = 6.516 Å, c = 4.721 Å
La ×2 at 0.6667 0.3333 0.2500; neighbours 12 Au at 3.15–3.26 Å, 8 La at 4.44–4.72 Å
Au ×6 at 0.1491 0.8509 0.2500; neighbours 6 Au at 2.90–2.92 Å, 4 La at 3.15–3.26 Å
Volume 86.8 Å³ per formula unit, formation energy -0.580 eV/atom

CaW3O7
Space group P2_12_12_1 (No. 19), 44 atoms in the conventional cell
Cell: a = 5.504 Å, b = 9.808 Å, c = 10.039 Å
Ca ×4 at 0.1057 0.4915 0.6610; neighbours 7 O at 2.27–2.66 Å
W ×4 at 0.9332 0.7364 0.0991; neighbours 6 O at 1.89–2.12 Å, 1 W at 2.82 Å
W ×4 at 0.9153 0.4794 0.9726; neighbours 5 O at 1.81–2.16 Å, 2 W at 2.47–2.82 Å
W ×4 at 0.4824 0.2393 0.9111; neighbours 6 O at 1.95–2.12 Å, 1 W at 2.47 Å
O ×4 at 0.3486 0.8525 0.4426; neighbours 3 W at 2.06–2.09 Å, 1 Ca at 2.33 Å
O ×4 at 0.6458 0.6353 0.0101; neighbours 3 W at 2.04–2.16 Å, 1 Ca at 2.40 Å
O ×4 at 0.7725 0.8833 0.5168; neighbours 3 W at 1.96–2.12 Å, 1 Ca at 2.35 Å
O ×4 at 0.1513 0.6338 0.9680; neighbours 3 W at 2.00–2.12 Å, 1 Ca at 2.66 Å
O ×4 at 0.7039 0.5438 0.3061; neighbours 1 W at 1.81 Å, 1 Ca at 2.27 Å
O ×4 at 0.6979 0.1840 0.7662; neighbours 2 W at 1.95–1.99 Å, 1 Ca at 2.30 Å
O ×4 at 0.3327 0.3042 0.7307; neighbours 2 W at 1.89–2.09 Å, 1 Ca at 2.33 Å
Volume 135.5 Å³ per formula unit, formation energy -1.984 eV/atom

LiSrLa3MnO8
Space group Amm2 (No. 38), 28 atoms in the conventional cell
Cell: a = 5.353 Å, b = 5.335 Å, c = 12.608 Å
Sr ×2 at 0.0000 0.0000 0.3598; neighbours 9 O at 2.54–2.72 Å
Li ×2 at 0.5000 0.0000 0.4896; neighbours 6 O at 1.94–2.42 Å
La ×2 at 0.5000 0.0000 0.1395; neighbours 9 O at 2.29–2.72 Å
La ×2 at 0.0000 0.5000 0.1342; neighbours 9 O at 2.51–2.74 Å
La ×2 at 0.5000 0.5000 0.3643; neighbours 9 O at 2.30–2.72 Å
Mn ×2 at 0.0000 0.5000 0.4995; neighbours 6 O at 1.85–2.03 Å
O ×8 at 0.2439 0.2443 0.0033; neighbours 1 Mn at 1.85 Å, 1 Li at 1.94 Å, 3 La at 2.51–2.58 Å, 1 Sr at 2.62 Å
O ×2 at 0.0000 0.0000 0.1582; neighbours 1 Mn at 2.00 Å, 1 Sr at 2.54 Å, 4 La at 2.68 Å
O ×2 at 0.5000 0.5000 0.1819; neighbours 5 La at 2.30–2.74 Å, 1 Li at 2.42 Å
O ×2 at 0.5000 0.0000 0.3213; neighbours 1 Li at 2.12 Å, 3 La at 2.29–2.72 Å, 2 Sr at 2.72 Å
O ×2 at 0.0000 0.5000 0.3386; neighbours 1 Mn at 2.03 Å, 3 La at 2.58–2.70 Å, 2 Sr at 2.68 Å
Volume 180.0 Å³ per formula unit, formation energy -3.183 eV/atom

Li5V3P8O29
Space group P1 (No. 1), 90 atoms in the conventional cell
Cell: a = 9.538 Å, b = 9.558 Å, c = 13.914 Å, α = 88.43 °, β = 87.79 °, γ = 60.33 °
Li: neighbours 4 to 5 O at 1.81–2.43 Å
V: neighbours 6 O at 1.73–2.05 Å
P: neighbours 4 O at 1.46–1.62 Å
O: neighbours 1 to 2 P at 1.46–1.62 Å, 0 to 2 Li at 1.81–2.43 Å, 0 to 1 V at 1.73–2.05 Å
Volume 550.7 Å³ per formula unit, formation energy -2.477 eV/atom

Mg4Si3
Space group P1 (No. 1), 14 atoms in the conventional cell
Cell: a = 6.021 Å, b = 7.127 Å, c = 7.552 Å, α = 107.75 °, β = 110.94 °, γ = 103.99 °
Mg ×1 at 0.0351 0.8055 0.2473; neighbours 6 Si at 2.73–3.13 Å, 6 Mg at 2.96–3.24 Å
Mg ×1 at 0.2586 0.1627 0.1171; neighbours 5 Si at 2.70–2.81 Å, 7 Mg at 3.00–3.45 Å
Mg ×1 at 0.3730 0.4260 0.6877; neighbours 5 Si at 2.85–2.97 Å, 5 Mg at 3.31–3.46 Å
Mg ×1 at 0.9282 0.3684 0.8708; neighbours 5 Si at 2.66–2.86 Å, 7 Mg at 3.14–3.42 Å
Mg ×1 at 0.4790 0.6857 0.2417; neighbours 5 Si at 2.68–2.88 Å, 6 Mg at 3.01–3.33 Å
Mg ×1 at 0.3900 0.9551 0.7074; neighbours 5 Si at 2.73–3.02 Å, 6 Mg at 3.02–3.46 Å
Mg ×1 at 0.8227 0.5153 0.5058; neighbours 6 Si at 2.70–3.10 Å, 7 Mg at 3.08–3.46 Å
Mg ×1 at 0.7312 0.0677 0.1681; neighbours 5 Si at 2.72–2.90 Å, 6 Mg at 2.96–3.27 Å
Si ×1 at 0.6489 0.3920 0.0747; neighbours 1 Si at 2.53 Å, 8 Mg at 2.66–3.02 Å
Si ×1 at 0.5546 0.1199 0.4733; neighbours 1 Si at 2.50 Å, 8 Mg at 2.69–2.97 Å
Si ×1 at 0.2079 0.7424 0.9046; neighbours 1 Si at 2.47 Å, 8 Mg at 2.67–3.07 Å
Si ×1 at 0.1123 0.4618 0.3057; neighbours 1 Si at 2.53 Å, 7 Mg at 2.68–2.87 Å
Si ×1 at 0.9006 0.9892 0.6097; neighbours 2 Si at 2.50–2.56 Å, 5 Mg at 2.74–3.13 Å
Si ×1 at 0.8081 0.8083 0.8360; neighbours 2 Si at 2.47–2.56 Å, 6 Mg at 2.75–2.92 Å
Volume 132.4 Å³ per formula unit, formation energy -0.005 eV/atom